# Crystal structures (computed, from a machine-learned potential, ±0.05 eV/atom)

### Y2CuIn
Space group P4/mmm (No. 123), 4 atoms in the conventional cell
Cell: a = 5.107 Å, c = 3.641 Å
Y ×2 at 0.5000 0.0000 0.5000
In ×1 at 0.0000 0.0000 0.0000
Cu ×1 at 0.5000 0.5000 0.0000
Volume 95.0 Å³ per formula unit, formation energy −0.374 eV/atom

### Y2Cu2In
Space group P4/mbm (No. 127), 10 atoms in the conventional cell
Cell: a = 7.463 Å, c = 3.738 Å
Y ×4 at 0.1740 0.6740 0.5000
In ×2 at 0.0000 0.0000 0.0000
Cu ×4 at 0.6202 0.1202 0.0000
Volume 104.1 Å³ per formula unit, formation energy −0.439 eV/atom

### YCu6In6
Space group Immm (No. 71), 26 atoms in the conventional cell
Cell: a = 5.381 Å, b = 9.034 Å, c = 9.138 Å
Y ×2 at 0.0000 0.0000 0.0000
In ×4 at 0.0000 0.3381 0.0000
In ×4 at 0.5000 0.5000 0.8423
In ×4 at 0.0000 0.5000 0.3176
Cu ×8 at 0.2500 0.7500 0.2500
Cu ×4 at 0.5000 0.7636 0.0000
Volume 222.1 Å³ per formula unit, formation energy −0.260 eV/atom

### YCu4In
Space group F-43m (No. 216), 24 atoms in the conventional cell
Cell: a = 7.178 Å
Y ×4 at 0.0000 0.0000 0.0000
In ×4 at 0.2500 0.2500 0.7500
Cu ×16 at 0.8753 0.3753 0.8753
Volume 92.5 Å³ per formula unit, formation energy −0.318 eV/atom